# Crystal structures (calculated, from a machine-learned potential, ±0.05 eV per atom)

Sc5Zr4N10
Space group C2/m (No. 12), 38 atoms in the conventional cell
Cell: a = 10.115 Å, b = 4.464 Å, c = 10.114 Å, β = 90.07 °
Zr ×4 at 0.2995 0.0000 0.5968; neighbours 6 N at 2.21–2.28 Å
Zr ×4 at 0.0930 0.5000 0.6948; neighbours 6 N at 2.15–2.34 Å
Sc ×4 at 0.3997 0.5000 0.7983; neighbours 6 N at 2.23–2.28 Å
Sc ×4 at 0.1982 0.0000 0.9036; neighbours 6 N at 2.15–2.31 Å
Sc ×2 at 0.5000 0.0000 0.0000; neighbours 6 N at 2.23–2.28 Å
N ×4 at 0.0999 0.5000 0.2023; neighbours 2 Zr at 2.21–2.27 Å, 4 Sc at 2.23–2.31 Å
N ×4 at 0.1990 0.5000 0.9003; neighbours 5 Sc at 2.23–2.28 Å, 1 Zr at 2.34 Å
N ×4 at 0.3944 0.5000 0.2881; neighbours 2 Sc at 2.15–2.26 Å, 3 Zr at 2.24–2.28 Å
N ×2 at 0.0000 0.0000 0.0000; neighbours 6 Sc at 2.23–2.28 Å
N ×4 at 0.2152 0.0000 0.3956; neighbours 4 Zr at 2.15–2.24 Å, 1 Sc at 2.28 Å
N ×2 at 0.0000 0.5000 0.5000; neighbours 4 Zr at 2.18–2.25 Å
Volume 228.4 Å³ per formula unit, formation energy -36.38 eV per formula unit

Sc4Zr3N8
Space group R3m (No. 160), 45 atoms in the conventional cell
Cell: a = 3.363 Å, c = 60.523 Å
Zr ×3 at 0.3333 0.6667 0.7872; neighbours 6 N at 2.25–2.28 Å
Zr ×3 at 0.6667 0.3333 0.8336; neighbours 7 N at 2.06–3.00 Å
Zr ×3 at 0.0000 0.0000 0.8912; neighbours 4 N at 2.00–2.10 Å
Sc ×3 at 0.6667 0.3333 0.7003; neighbours 6 N at 2.12–2.52 Å
Sc ×3 at 0.0000 0.0000 0.7425; neighbours 6 N at 2.16–2.50 Å
Sc ×3 at 0.3333 0.6667 0.9392; neighbours 4 N at 2.03–2.10 Å
Sc ×3 at 0.6667 0.3333 0.9863; neighbours 4 N at 2.02–2.10 Å
N ×3 at 0.0000 0.0000 0.6863; neighbours 4 Sc at 2.02–2.12 Å
N ×3 at 0.3333 0.6667 0.7269; neighbours 6 Sc at 2.16–2.52 Å
N ×3 at 0.6667 0.3333 0.7685; neighbours 3 Zr at 2.25 Å, 3 Sc at 2.50 Å
N ×3 at 0.0000 0.0000 0.8069; neighbours 6 Zr at 2.28–2.53 Å
N ×3 at 0.3333 0.6667 0.8447; neighbours 3 Zr at 2.06 Å
N ×3 at 0.6667 0.3333 0.8832; neighbours 4 Zr at 2.00–3.00 Å
N ×3 at 0.0000 0.0000 0.9258; neighbours 1 Zr at 2.10 Å, 3 Sc at 2.10 Å
N ×3 at 0.3333 0.6667 0.9729; neighbours 4 Sc at 2.03–2.10 Å
Volume 197.6 Å³ per formula unit, formation energy -24.86 eV per formula unit

Sn2N2Se
Space group P-3m1 (No. 164), 5 atoms in the conventional cell
Cell: a = 3.563 Å, c = 7.034 Å
Sn ×2 at 0.6667 0.3333 0.2037; neighbours 4 N at 2.12–2.34 Å, 3 Se at 2.93 Å
Se ×1 at 0.0000 0.0000 0.5000; neighbours 6 Sn at 2.93 Å
N ×2 at 0.6667 0.3333 0.8706; neighbours 4 Sn at 2.12–2.34 Å
Volume 77.3 Å³ per formula unit, formation energy 1.09 eV per formula unit

TaNSe
Space group C2/m (No. 12), 24 atoms in the conventional cell
Cell: a = 13.422 Å, b = 3.936 Å, c = 9.151 Å, β = 111.98 °
Ta ×4 at 0.8180 0.5000 0.6476; neighbours 4 N at 1.96–2.22 Å, 2 Se at 2.57–2.83 Å
Ta ×4 at 0.6055 0.0000 0.6132; neighbours 3 N at 2.03–2.16 Å, 2 Se at 2.49 Å, 1 Ta at 2.81 Å
Se ×4 at 0.9056 0.5000 0.9500; neighbours 1 Se at 2.35 Å, 1 Ta at 2.57 Å
Se ×4 at 0.6643 0.5000 0.7918; neighbours 3 Ta at 2.49–2.83 Å
N ×4 at 0.9579 0.5000 0.6258; neighbours 3 Ta at 1.96–2.03 Å
N ×4 at 0.7660 0.0000 0.6129; neighbours 4 Ta at 2.07–2.22 Å
Volume 56.0 Å³ per formula unit, formation energy -2.03 eV per formula unit

TaNSe
Space group P4/nmm (No. 129), 6 atoms in the conventional cell, origin choice 2
Cell: a = 3.602 Å, c = 6.324 Å
Ta ×2 at 0.2500 0.2500 0.1757; neighbours 4 N at 2.12 Å, 6 Se at 2.82–3.50 Å
Se ×2 at 0.2500 0.2500 0.6223; neighbours 6 Ta at 2.82–3.50 Å
N ×2 at 0.2500 0.7500 0.0000; neighbours 4 Ta at 2.12 Å
Volume 41.0 Å³ per formula unit, formation energy -2.46 eV per formula unit

Ti2N2Se
Space group P-3m1 (No. 164), 5 atoms in the conventional cell
Cell: a = 3.407 Å, c = 6.292 Å
Ti ×2 at 0.6667 0.3333 0.1900; neighbours 4 N at 2.00–2.03 Å, 3 Se at 2.77 Å
Se ×1 at 0.0000 0.0000 0.5000; neighbours 6 Ti at 2.77 Å
N ×2 at 0.6667 0.3333 0.8671; neighbours 4 Ti at 2.00–2.03 Å
Volume 63.2 Å³ per formula unit, formation energy -6.61 eV per formula unit